## Lowest-energy products of mixtures of solids, 0 K (calculated)

2 GdBr3 + 3 Eu ⟶ 2 Gd + 3 EuBr2   −4.94 ± 0.2 eV
AlN + LaN: no products of lower energy found
BaCl2 + CsCl: no products of lower energy found

* * *

3 PCl3 + 5 Tc ⟶ 3 TcCl3 + Tc2P3   -2.66 ± 0.3 eV
MoCl6 + 2 Ac ⟶ Mo + 2 AcCl3   -17.57 ± 0.18 eV
H2O + Nb2O5: no products of lower energy found
ScBr3 + SnBr2: no products of lower energy found
SbI3 + Bi ⟶ Sb + BiI3   -0.28 ± 0.1 eV
KCl + RuCl3: no products of lower energy found
Rb2Se + 2 SiSe2 ⟶ Rb2Si2Se5   -1.89 ± 0.3 eV
TbF3 + InF3: no products of lower energy found